Relaxed crystal structures (calculated, machine-learned potential, ±0.05 eV/atom)

### CaLa2I8
Space group P-1 (No. 2), 22 atoms in the conventional cell
Cell: a = 9.952 Å, b = 10.587 Å, c = 11.268 Å, α = 63.91 °, β = 63.98 °, γ = 86.71 °
Ca ×2; neighbours 7 I at 3.15–3.29 Å
La ×2; neighbours 7 I at 3.16–3.33 Å
La ×2; neighbours 8 I at 3.23–3.67 Å
I ×2; neighbours 2 La at 3.17–3.23 Å
I ×2; neighbours 2 Ca at 3.15–3.25 Å, 1 La at 3.21 Å
I ×2; neighbours 2 La at 3.24–3.28 Å, 1 Ca at 3.28 Å
I ×2; neighbours 3 La at 3.22–3.67 Å
I ×2; neighbours 2 La at 3.16–3.23 Å
I ×2; neighbours 2 Ca at 3.19–3.21 Å, 1 La at 3.27 Å
I ×2; neighbours 1 Ca at 3.19 Å, 2 La at 3.27 Å
I ×2; neighbours 2 La at 3.26–3.30 Å, 1 Ca at 3.29 Å
Volume 472.3 Å³ per formula unit, formation energy −1.679 eV/atom

### Na2YCO3F3
Space group Pbca (No. 61), 80 atoms in the conventional cell
Cell: a = 6.414 Å, b = 10.589 Å, c = 13.985 Å
Na ×8; neighbours 4 F at 2.18–2.47 Å, 2 O at 2.27–2.44 Å
Na ×8; neighbours 4 O at 2.22–2.60 Å, 2 F at 2.28–2.42 Å
Y ×8; neighbours 6 F at 2.28–2.35 Å, 3 O at 2.36–2.46 Å
C ×8; neighbours 3 O at 1.26–1.31 Å
O ×8; neighbours 1 C at 1.31 Å, 2 Y at 2.36–2.38 Å, 1 Na at 2.44 Å
O ×8; neighbours 1 C at 1.26 Å, 3 Na at 2.27–2.39 Å
O ×8; neighbours 1 C at 1.28 Å, 2 Na at 2.22–2.60 Å, 1 Y at 2.46 Å
F ×8; neighbours 2 Na at 2.18–2.34 Å, 2 Y at 2.29 Å
F ×8; neighbours 2 Y at 2.29–2.32 Å, 2 Na at 2.42–2.47 Å
F ×8; neighbours 2 Y at 2.28–2.35 Å, 2 Na at 2.28–2.43 Å
Volume 118.7 Å³ per formula unit, formation energy −3.012 eV/atom

### NdFe11TiN
Space group Imm2 (No. 44), 28 atoms in the conventional cell
Cell: a = 4.853 Å, b = 8.638 Å, c = 8.564 Å
Nd ×2; neighbours 2 N at 2.43 Å, 19 Fe at 3.01–3.32 Å, 1 Ti at 3.19 Å
Ti ×2; neighbours 13 Fe at 2.36–2.94 Å, 1 Nd at 3.19 Å
Fe ×2; neighbours 1 N at 1.93 Å, 10 Fe at 2.47–2.74 Å, 2 Nd at 3.08 Å
Fe ×2; neighbours 1 N at 1.93 Å, 8 Fe at 2.50–2.69 Å, 2 Ti at 2.72 Å, 2 Nd at 3.12 Å
Fe ×4; neighbours 1 N at 1.92 Å, 9 Fe at 2.45–2.74 Å, 1 Ti at 2.67 Å, 2 Nd at 3.09 Å
Fe ×8; neighbours 9 Fe at 2.42–2.65 Å, 1 Ti at 2.69 Å, 2 Nd at 3.23–3.32 Å
Fe ×2; neighbours 1 Ti at 2.36 Å, 12 Fe at 2.62–2.97 Å, 1 Nd at 3.01 Å
Fe ×4; neighbours 11 Fe at 2.42–2.97 Å, 2 Ti at 2.94 Å, 1 Nd at 3.11 Å
N ×2; neighbours 4 Fe at 1.92 Å, 2 Nd at 2.43 Å
Volume 179.5 Å³ per formula unit, formation energy −0.124 eV/atom

### CaAuSb
Space group P6_3/mmc (No. 194), 6 atoms in the conventional cell
Cell: a = 4.605 Å, c = 8.100 Å
Ca ×2; neighbours 6 Sb at 3.34 Å, 6 Au at 3.34 Å, 2 Ca at 4.05 Å
Sb ×2; neighbours 3 Au at 2.66 Å, 6 Ca at 3.34 Å
Au ×2; neighbours 3 Sb at 2.66 Å, 6 Ca at 3.34 Å
Volume 74.4 Å³ per formula unit, formation energy −0.832 eV/atom
Same arrangement of atoms: CaCuBi

### Tb2Co17
Space group R-3m (No. 166), 57 atoms in the conventional cell
Cell: a = 8.289 Å, c = 12.107 Å
Tb ×6; neighbours 19 Co at 2.97–3.21 Å, 4 Tb at 3.79–4.79 Å
Co ×9; neighbours 10 Co at 2.37–2.54 Å, 2 Tb at 3.21 Å
Co ×18; neighbours 10 Co at 2.37–2.66 Å, 2 Tb at 2.97 Å
Co ×18; neighbours 9 Co at 2.39–2.58 Å, 3 Tb at 2.97–3.17 Å
Co ×6; neighbours 13 Co at 2.33–2.66 Å, 1 Tb at 3.00 Å
Volume 240.1 Å³ per formula unit, formation energy −0.088 eV/atom
Same arrangement of atoms: Ce2Co17, Sm2Fe17, Dy2Co17, Th2Co17

### Li5SbS4
Space group Imm2 (No. 44), 20 atoms in the conventional cell
Cell: a = 7.081 Å, b = 13.131 Å, c = 3.958 Å
Li ×8; neighbours 4 S at 2.43–2.52 Å
Li ×2; neighbours 4 S at 2.44–2.66 Å
Sb ×2; neighbours 4 S at 2.47–2.80 Å
S ×4; neighbours 4 Li at 2.43–2.66 Å, 1 Sb at 2.47 Å
S ×4; neighbours 6 Li at 2.49–2.52 Å, 1 Sb at 2.80 Å
Volume 184.0 Å³ per formula unit, formation energy −1.166 eV/atom